Crystal structures (computed, from a machine-learned potential, ±0.07 eV per atom)

### CsAc3
Space group P6_3/mmc (No. 194), 8 atoms in the conventional cell
Cell: a = 8.253 Å, c = 6.558 Å
Cs ×2 at 0.6667 0.3333 0.2500
Ac ×6 at 0.3193 0.1596 0.7500
Volume 193.4 Å³ per formula unit, formation energy 1.61 eV per formula unit

### CsLiAcO3
Space group R3m (No. 160), 18 atoms in the conventional cell
Cell: a = 6.383 Å, c = 9.434 Å
Cs ×3 at 0.3333 0.6667 0.6084
Li ×3 at 0.3333 0.6667 0.9171
Ac ×3 at 0.3333 0.6667 0.2019
O ×9 at 0.4889 0.9778 0.0076
Volume 111.0 Å³ per formula unit, formation energy -12.70 eV per formula unit

### AcCu3
Space group P6_3/mmc (No. 194), 8 atoms in the conventional cell
Cell: a = 6.572 Å, c = 4.291 Å
Ac ×2 at 0.3333 0.6667 0.7500
Cu ×6 at 0.1260 0.2520 0.2500
Volume 80.2 Å³ per formula unit, formation energy -0.32 eV per formula unit

### CuAcO2F
Space group I4/mcm (No. 140), 20 atoms in the conventional cell
Cell: a = 5.554 Å, c = 8.165 Å
Ac ×4 at 0.0000 0.5000 0.2500
Cu ×4 at 0.5000 0.5000 0.0000
O ×8 at 0.7966 0.2966 0.5000
F ×4 at 0.5000 0.5000 0.2500
Volume 63.0 Å³ per formula unit, formation energy -12.97 eV per formula unit

---

Crystal structures (±1.5 kcal/mol per atom)

Ac2RuCu
Space group Fm-3m (No. 225), 16 atoms in the conventional cell
Cell: a = 7.399 Å
Ac ×8 at 0.7500 0.2500 0.2500; neighbours 4 Cu at 3.20 Å, 4 Ru at 3.20 Å, 18 Ac at 3.70–5.23 Å
Cu ×4 at 0.0000 0.5000 0.0000; neighbours 8 Ac at 3.20 Å
Ru ×4 at 0.5000 0.0000 0.5000; neighbours 8 Ac at 3.20 Å
Volume 101.3 Å³ per formula unit, formation energy −1 kcal/mol
Same arrangement of atoms: LiPm2Co

Ac2CuSi
Space group Fm-3m (No. 225), 16 atoms in the conventional cell
Cell: a = 7.589 Å
Ac ×8 at 0.2500 0.2500 0.7500; neighbours 4 Si at 3.29 Å, 4 Cu at 3.29 Å, 18 Ac at 3.79–5.37 Å
Cu ×4 at 0.5000 0.0000 0.5000; neighbours 8 Ac at 3.29 Å
Si ×4 at 0.5000 0.5000 0.5000; neighbours 8 Ac at 3.29 Å
Volume 109.3 Å³ per formula unit, formation energy −27 kcal/mol
Same arrangement of atoms: LiCe2Os

Ac3Dy
Space group I4/mmm (No. 139), 8 atoms in the conventional cell
Cell: a = 5.441 Å, c = 10.847 Å
Ac ×4 at 0.0000 0.5000 0.2500; neighbours 4 Dy at 3.84 Å, 8 Ac at 3.84 Å
Ac ×2 at 0.5000 0.5000 0.0000; neighbours 8 Ac at 3.84 Å, 4 Dy at 3.85 Å
Dy ×2 at 0.5000 0.5000 0.5000; neighbours 12 Ac at 3.84 Å
Volume 160.5 Å³ per formula unit, formation energy 4 kcal/mol
Same arrangement of atoms: SrTb3, BaEu3, Pd3Cu, Tb3Pm

Ac3Dy
Space group P6_3/mmc (No. 194), 8 atoms in the conventional cell
Cell: a = 7.775 Å, c = 6.191 Å
Ac ×6 at 0.3400 0.1700 0.7500; neighbours 4 Dy at 3.80–3.89 Å, 8 Ac at 3.81–3.97 Å
Dy ×2 at 0.6667 0.3333 0.2500; neighbours 12 Ac at 3.80–3.89 Å
Volume 162.1 Å³ per formula unit, formation energy 4 kcal/mol
Same arrangement of atoms: Tc3Sn, PdAg3, Ag3Zn, Rb3Dy

AcDy3
Space group Pm-3m (No. 221), 4 atoms in the conventional cell
Cell: a = 5.105 Å
Ac ×1 at 0.5000 0.5000 0.5000; neighbours 12 Dy at 3.61 Å, 6 Ac at 5.11 Å
Dy ×3 at 0.5000 0.0000 0.0000; neighbours 4 Ac at 3.61 Å, 8 Dy at 3.61 Å
Volume 133.1 Å³ per formula unit, formation energy 5 kcal/mol
Same arrangement of atoms: ScRu3, LaPr3, CeTl3, ScGa3

Ac3Er
Space group I4/mmm (No. 139), 8 atoms in the conventional cell
Cell: a = 5.434 Å, c = 10.837 Å
Ac ×4 at 0.5000 0.0000 0.7500; neighbours 4 Er at 3.84 Å, 8 Ac at 3.84 Å
Ac ×2 at 0.0000 0.0000 0.5000; neighbours 8 Ac at 3.84 Å, 4 Er at 3.84 Å
Er ×2 at 0.5000 0.5000 0.5000; neighbours 12 Ac at 3.84 Å
Volume 160.0 Å³ per formula unit, formation energy 5 kcal/mol
Same arrangement of atoms: LiIn3, SmY3, Zn3Si, LiRh3

AcEu3
Space group P6_3/mmc (No. 194), 8 atoms in the conventional cell
Cell: a = 8.029 Å, c = 6.470 Å
Ac ×2 at 0.6667 0.3333 0.2500; neighbours 12 Eu at 3.97–4.01 Å
Eu ×6 at 0.3357 0.1678 0.7500; neighbours 4 Ac at 3.97–4.01 Å, 8 Eu at 3.99–4.04 Å
Volume 180.6 Å³ per formula unit, formation energy 5 kcal/mol
Same arrangement of atoms: Ba3Th, Sc3Sn, RhZn3, Pm3Er

Mg2AcEu
Space group Fm-3m (No. 225), 16 atoms in the conventional cell
Cell: a = 8.157 Å
Ac ×4 at 0.0000 0.0000 0.5000; neighbours 8 Mg at 3.53 Å, 6 Eu at 4.08 Å
Eu ×4 at 0.0000 0.5000 0.5000; neighbours 8 Mg at 3.53 Å, 6 Ac at 4.08 Å
Mg ×8 at 0.7500 0.7500 0.2500; neighbours 4 Ac at 3.53 Å, 4 Eu at 3.53 Å
Volume 135.7 Å³ per formula unit, formation energy −8 kcal/mol
Same arrangement of atoms: Li2YIn, Mg2TmSc, YbCdTl2, NaLi2Sn